Relaxed crystal structures (computed, machine-learned potential, ±3 kJ/mol per atom)

Ba2Co4Ho2O11
Space group Pmma (No. 51), 38 atoms in the conventional cell
Cell: a = 7.655 Å, b = 7.805 Å, c = 7.439 Å
Ba ×4 at 0.0000 0.7486 0.0000
Ho ×4 at 0.5000 0.7764 0.5000
Co ×2 at 0.2500 0.0000 0.2470
Co ×2 at 0.2500 0.0000 0.7427
Co ×2 at 0.2500 0.5000 0.2631
Co ×2 at 0.7500 0.5000 0.2542
O ×4 at 0.2500 0.7332 0.3044
O ×4 at 0.2500 0.7519 0.7083
O ×4 at 0.0056 0.0000 0.7208
O ×4 at 0.0082 0.5000 0.6841
O ×2 at 0.7500 0.5000 0.9963
O ×2 at 0.7500 0.0000 0.9984
O ×2 at 0.2500 0.0000 0.4978
Volume 222.2 Å³ per formula unit, formation energy -4219 kJ/mol

---

BaCoHo2O5
Space group Pnma (No. 62), 36 atoms in the conventional cell
Cell: a = 12.229 Å, b = 5.683 Å, c = 7.028 Å
Ba ×4 at 0.4004 0.7500 0.4216
Ho ×4 at 0.7916 0.7500 0.6211
Ho ×4 at 0.5744 0.7500 0.9005
Co ×4 at 0.1522 0.7500 0.1928
O ×8 at 0.9351 0.4968 0.6677
O ×8 at 0.7248 0.0005 0.8622
O ×4 at 0.6024 0.7500 0.5769
Volume 122.1 Å³ per formula unit, formation energy -2726 kJ/mol

---

BaCo4HoO7
Space group P6_3mc (No. 186), 26 atoms in the conventional cell
Cell: a = 6.325 Å, c = 10.276 Å
Ba ×2 at 0.6667 0.3333 0.5173
Ho ×2 at 0.6667 0.3333 0.8710
Co ×6 at 0.1697 0.3394 0.6873
Co ×2 at 0.0000 0.0000 0.4391
O ×6 at 0.1613 0.3226 0.4952
O ×2 at 0.0000 0.0000 0.2548
O ×6 at 0.5064 0.0127 0.7397
Volume 178.0 Å³ per formula unit, formation energy -2537 kJ/mol

---

BaCo2HoO6
Space group P4/mmm (No. 123), 10 atoms in the conventional cell
Cell: a = 3.856 Å, c = 7.395 Å
Ba ×1 at 0.0000 0.0000 0.5000
Ho ×1 at 0.0000 0.0000 0.0000
Co ×2 at 0.5000 0.5000 0.7538
O ×1 at 0.5000 0.5000 0.0000
O ×1 at 0.5000 0.5000 0.5000
O ×4 at 0.0000 0.5000 0.7823
Volume 110.0 Å³ per formula unit, formation energy -2087 kJ/mol

---

Ba2Co4Ho2O11
Space group Pmmm (No. 47), 19 atoms in the conventional cell
Cell: a = 3.806 Å, b = 7.455 Å, c = 7.831 Å
Ba ×2 at 0.5000 0.0000 0.7536
Ho ×2 at 0.5000 0.5000 0.7300
Co ×2 at 0.0000 0.7479 0.5000
Co ×2 at 0.0000 0.7394 0.0000
O ×4 at 0.0000 0.6989 0.7662
O ×2 at 0.5000 0.2750 0.5000
O ×2 at 0.5000 0.3170 0.0000
O ×1 at 0.0000 0.0000 0.0000
O ×1 at 0.0000 0.0000 0.5000
O ×1 at 0.0000 0.5000 0.5000
Volume 222.2 Å³ per formula unit, formation energy -4215 kJ/mol

---

BaCoLaIrO6
Space group P1 (No. 1), 10 atoms in the conventional cell
Cell: a = 5.599 Å, b = 5.607 Å, c = 5.621 Å, α = 119.38 °, β = 119.83 °, γ = 90.26 °
Ba ×1 at 0.7517 0.7487 0.0004
La ×1 at 0.2579 0.2406 0.9984
Co ×1 at 0.0016 0.4993 0.4998
Ir ×1 at 0.4999 0.0007 0.5002
O ×1 at 0.7113 0.2874 0.5087
O ×1 at 0.2694 0.6780 0.4360
O ×1 at 0.2700 0.7896 0.0122
O ×1 at 0.7120 0.2274 0.9877
O ×1 at 0.2251 0.2151 0.5264
O ×1 at 0.8011 0.8131 0.5303
Volume 126.0 Å³ per formula unit, formation energy -2079 kJ/mol

---

Ba3CoIr2O9
Space group P6_3/mmc (No. 194), 30 atoms in the conventional cell
Cell: a = 5.722 Å, c = 14.184 Å
Ba ×4 at 0.6667 0.3333 0.5866
Ba ×2 at 0.0000 0.0000 0.7500
Co ×2 at 0.0000 0.0000 0.5000
Ir ×4 at 0.6667 0.3333 0.1556
O ×6 at 0.0267 0.5134 0.7500
O ×12 at 0.3382 0.1691 0.0820
Volume 201.1 Å³ per formula unit, formation energy -2743 kJ/mol

---

K2LiBaCoN6O12
Space group P1 (No. 1), 23 atoms in the conventional cell
Cell: a = 7.200 Å, b = 7.278 Å, c = 7.305 Å, α = 69.82 °, β = 67.89 °, γ = 69.16 °
K ×1 at 0.7477 0.7963 0.7159
K ×1 at 0.3035 0.1244 0.3323
Ba ×1 at 0.5081 0.5032 0.5103
Li ×1 at 0.1125 0.4852 0.0439
Co ×1 at 0.0136 0.0027 0.9930
N ×1 at 0.1721 0.7666 0.1981
N ×1 at 0.8190 0.2158 0.8034
N ×1 at 0.8413 0.2074 0.1997
N ×1 at 0.1761 0.8318 0.7936
N ×1 at 0.2145 0.1893 0.8449
N ×1 at 0.7782 0.8375 0.1684
O ×1 at 0.7968 0.1594 0.6702
O ×1 at 0.7370 0.3990 0.8039
O ×1 at 0.2277 0.5820 0.1937
O ×1 at 0.2018 0.8010 0.3390
O ×1 at 0.3056 0.2510 0.9227
O ×1 at 0.1186 0.6839 0.7935
O ×1 at 0.7625 0.7647 0.3549
O ×1 at 0.6441 0.8187 0.1105
O ×1 at 0.3600 0.8328 0.6859
O ×1 at 0.8974 0.3459 0.2167
O ×1 at 0.6577 0.2057 0.2939
O ×1 at 0.2439 0.2581 0.6575
Volume 321.4 Å³ per formula unit, formation energy -2044 kJ/mol

* * *

Relaxed crystal structures (±0.03 eV per atom)

K2BaMgCoN6O12
Space group P1 (No. 1), 23 atoms in the conventional cell
Cell: a = 6.643 Å, b = 7.282 Å, c = 7.824 Å, α = 68.79 °, β = 67.06 °, γ = 68.83 °
K ×1 at 0.7894 0.9390 0.5493
K ×1 at 0.2915 0.1909 0.3396
Ba ×1 at 0.3387 0.4914 0.7388
Mg ×1 at 0.7311 0.4994 0.0628
Co ×1 at 0.0297 0.9855 0.0268
N ×1 at 0.3225 0.0518 0.8547
N ×1 at 0.6474 0.7305 0.3086
N ×1 at 0.1989 0.7193 0.1740
N ×1 at 0.9014 0.4221 0.6892
N ×1 at 0.9867 0.1524 0.1865
N ×1 at 0.9975 0.8701 0.8594
O ×1 at 0.6142 0.5645 0.3206
O ×1 at 0.5513 0.7865 0.4601
O ×1 at 0.3595 0.1453 0.6770
O ×1 at 0.4630 0.0435 0.9281
O ×1 at 0.0477 0.3302 0.0782
O ×1 at 0.8752 0.3498 0.5829
O ×1 at 0.1093 0.9089 0.6837
O ×1 at 0.8989 0.7289 0.9051
O ×1 at 0.7147 0.4921 0.8104
O ×1 at 0.1528 0.6688 0.3502
O ×1 at 0.3622 0.5949 0.0839
O ×1 at 0.7769 0.1734 0.1696
Volume 314.1 Å³ per formula unit, formation energy -21.31 eV per formula unit

Ba4Co8La4O23
Space group C2/m (No. 12), 78 atoms in the conventional cell
Cell: a = 15.582 Å, b = 7.902 Å, c = 8.592 Å, β = 116.97 °
Ba ×4 at 0.7500 0.2500 0.0000
Ba ×4 at 0.5000 0.7513 0.0000
La ×8 at 0.8729 0.2576 0.5001
Co ×4 at 0.8130 0.5000 0.7512
Co ×4 at 0.8113 0.0000 0.7438
Co ×4 at 0.5631 0.0000 0.7486
Co ×4 at 0.5651 0.5000 0.7626
O ×4 at 0.9428 0.5000 0.7445
O ×4 at 0.9329 0.0000 0.7029
O ×4 at 0.6802 0.0000 0.7397
O ×4 at 0.6691 0.5000 0.7081
O ×8 at 0.8081 0.2413 0.7310
O ×8 at 0.5535 0.7326 0.7142
O ×4 at 0.6227 0.5000 0.0042
O ×4 at 0.6308 0.0000 0.0093
O ×4 at 0.7597 0.5000 0.5069
O ×2 at 0.5000 0.0000 0.5000
Volume 471.4 Å³ per formula unit, formation energy -88.51 eV per formula unit

Ba4Co8La4O17
Space group Pbcn (No. 60), 132 atoms in the conventional cell
Cell: a = 15.310 Å, b = 16.182 Å, c = 7.839 Å
Ba ×8 at 0.4966 0.7495 0.4937
Ba ×4 at 0.5000 0.5000 0.5000
Ba ×4 at 0.5000 0.0000 0.0000
La ×8 at 0.2383 0.0050 0.5046
La ×8 at 0.2537 0.7559 0.0053
Co ×8 at 0.3731 0.8799 0.2404
Co ×8 at 0.6249 0.1206 0.2362
Co ×8 at 0.3620 0.3710 0.2548
Co ×8 at 0.6257 0.6266 0.2468
O ×8 at 0.3480 0.6326 0.9980
O ×8 at 0.3539 0.2378 0.2283
O ×8 at 0.6499 0.7630 0.2202
O ×8 at 0.3443 0.0001 0.2538
O ×8 at 0.3588 0.6243 0.5114
O ×8 at 0.3369 0.8776 0.0014
O ×4 at 0.5000 0.8793 0.2500
O ×4 at 0.5000 0.1170 0.2500
O ×8 at 0.3607 0.4999 0.2549
O ×4 at 0.5000 0.6342 0.2500
Volume 485.6 Å³ per formula unit, formation energy -74.78 eV per formula unit

BaCo2LaO6
Space group P4/mmm (No. 123), 10 atoms in the conventional cell
Cell: a = 3.888 Å, c = 7.619 Å
Ba ×1 at 0.0000 0.0000 0.5000
La ×1 at 0.0000 0.0000 0.0000
Co ×2 at 0.5000 0.5000 0.7494
O ×1 at 0.5000 0.5000 0.5000
O ×4 at 0.5000 0.0000 0.7683
O ×1 at 0.5000 0.5000 0.0000
Volume 115.2 Å³ per formula unit, formation energy -22.16 eV per formula unit
Same arrangement of atoms: KNaMg2F6, BaCo2HoO6, BaSrFe2O6, KNaW2O6

BaCo3La2O9
Space group P-1 (No. 2), 30 atoms in the conventional cell
Cell: a = 5.442 Å, b = 5.464 Å, c = 13.262 Å, α = 88.43 °, β = 88.34 °, γ = 61.09 °
Ba ×2 at 0.5010 0.0005 0.7497
La ×2 at 0.1685 0.6664 0.9170
La ×2 at 0.1669 0.6671 0.4173
Co ×2 at 0.1660 0.6670 0.1661
Co ×2 at 0.1656 0.6670 0.6685
Co ×1 at 0.5000 0.0000 0.5000
Co ×1 at 0.5000 0.0000 0.0000
O ×2 at 0.5097 0.4794 0.7556
O ×2 at 0.9834 0.5192 0.7494
O ×2 at 0.0112 0.0141 0.7528
O ×2 at 0.1469 0.2195 0.9189
O ×2 at 0.1671 0.1177 0.4249
O ×2 at 0.2869 0.8716 0.0780
O ×2 at 0.3732 0.7873 0.5807
O ×2 at 0.3592 0.3585 0.0786
O ×2 at 0.2883 0.3345 0.5744
Volume 172.5 Å³ per formula unit, formation energy -34.76 eV per formula unit

BaCo4La3O12
Space group Im-3m (No. 229), 40 atoms in the conventional cell
Cell: a = 7.665 Å
Ba ×2 at 0.5000 0.5000 0.5000
La ×6 at 0.5000 0.5000 0.0000
Co ×8 at 0.7500 0.2500 0.2500
O ×24 at 0.7569 0.5000 0.2431
Volume 225.1 Å³ per formula unit, formation energy -47.34 eV per formula unit
Same arrangement of atoms: Sr3CeMn4O12, SrLa3Mn4O12, Sr3PrMn4O12, BaLa3Mn4O12